Crystal structures (computed, from a machine-learned potential, ±0.7 kcal/mol per atom)

### LiMn5P8O28
Space group P-1 (No. 2), 84 atoms in the conventional cell
Cell: a = 9.083 Å, b = 10.773 Å, c = 12.305 Å, α = 86.47 °, β = 73.03 °, γ = 65.52 °
Li ×1 at 0.5000 0.5000 0.0000; neighbours 4 O at 2.01–2.14 Å
Li ×1 at 0.5000 0.5000 0.5000; neighbours 4 O at 1.95–2.14 Å
Mn ×2 at 0.0937 0.2823 0.8840; neighbours 6 O at 1.86–2.49 Å
Mn ×2 at 0.8461 0.9787 0.7614; neighbours 5 O at 1.98–2.55 Å
Mn ×2 at 0.4907 0.2491 0.9329; neighbours 6 O at 1.88–2.30 Å
Mn ×2 at 0.1135 0.2863 0.3875; neighbours 6 O at 1.81–2.04 Å
Mn ×2 at 0.5040 0.2397 0.4311; neighbours 6 O at 1.89–2.22 Å
P ×2 at 0.5513 0.8045 0.8109; neighbours 4 O at 1.51–1.58 Å
P ×2 at 0.1866 0.5397 0.9006; neighbours 4 O at 1.50–1.61 Å
P ×2 at 0.8034 0.2908 0.7812; neighbours 4 O at 1.49–1.62 Å
P ×2 at 0.2947 0.0488 0.9637; neighbours 4 O at 1.50–1.59 Å
P ×2 at 0.5518 0.8104 0.3080; neighbours 4 O at 1.49–1.61 Å
P ×2 at 0.1997 0.5342 0.4032; neighbours 4 O at 1.49–1.57 Å
P ×2 at 0.8209 0.2970 0.2968; neighbours 4 O at 1.49–1.58 Å
P ×2 at 0.2965 0.0495 0.4575; neighbours 4 O at 1.47–1.58 Å
O ×2 at 0.0796 0.8428 0.7600; neighbours 1 P at 1.49 Å, 1 Mn at 2.01 Å
O ×2 at 0.2651 0.5942 0.7827; neighbours 2 P at 1.58–1.61 Å
O ×2 at 0.5339 0.2060 0.7755; neighbours 1 P at 1.52 Å, 1 Mn at 1.91 Å
O ×2 at 0.1072 0.4538 0.8707; neighbours 1 P at 1.50 Å, 1 Mn at 1.90 Å
O ×2 at 0.7297 0.8014 0.7570; neighbours 1 P at 1.55 Å, 2 Mn at 1.92–2.55 Å
O ×2 at 0.1375 0.0939 0.9267; neighbours 1 P at 1.50 Å, 1 Mn at 1.97 Å
O ×2 at 0.4519 0.9581 0.8613; neighbours 2 P at 1.58 Å
O ×2 at 0.9264 0.3392 0.7989; neighbours 1 P at 1.49 Å, 1 Mn at 1.96 Å
O ×2 at 0.0582 0.6702 0.9707; neighbours 1 P at 1.51 Å, 1 Mn at 1.86 Å
O ×2 at 0.3343 0.4607 0.9452; neighbours 1 P at 1.50 Å, 1 Li at 2.01 Å, 1 Mn at 2.11 Å
O ×2 at 0.3237 0.1775 0.9757; neighbours 1 P at 1.54 Å, 2 Mn at 1.90–2.49 Å
O ×2 at 0.6588 0.3168 0.8927; neighbours 1 P at 1.54 Å, 1 Mn at 1.88 Å, 1 Li at 2.14 Å
O ×2 at 0.5355 0.7153 0.9087; neighbours 1 P at 1.51 Å, 1 Mn at 1.94 Å
O ×2 at 0.6981 0.0345 0.9328; neighbours 1 P at 1.51 Å, 2 Mn at 2.11–2.30 Å
O ×2 at 0.1248 0.8495 0.2744; neighbours 1 P at 1.49 Å, 1 Mn at 1.98 Å
O ×2 at 0.2856 0.6036 0.3042; neighbours 2 P at 1.57–1.62 Å
O ×2 at 0.5243 0.2208 0.2752; neighbours 1 P at 1.51 Å, 1 Mn at 1.89 Å
O ×2 at 0.1602 0.4338 0.3458; neighbours 1 P at 1.54 Å, 1 Mn at 1.82 Å
O ×2 at 0.7312 0.7895 0.2563; neighbours 1 P at 1.49 Å, 1 Mn at 1.91 Å
O ×2 at 0.1346 0.0968 0.4177; neighbours 1 P at 1.56 Å, 2 Mn at 1.99–2.33 Å
O ×2 at 0.4511 0.9696 0.3513; neighbours 2 P at 1.58–1.61 Å
O ×2 at 0.0314 0.6478 0.4693; neighbours 1 P at 1.53 Å, 1 Mn at 1.84 Å
O ×2 at 0.9356 0.3525 0.3292; neighbours 1 P at 1.55 Å, 1 Mn at 1.81 Å
O ×2 at 0.3034 0.1926 0.4612; neighbours 1 P at 1.57 Å, 2 Mn at 2.02–2.04 Å
O ×2 at 0.3272 0.4597 0.4650; neighbours 1 P at 1.49 Å, 1 Li at 1.95 Å, 1 Mn at 2.22 Å
O ×2 at 0.6718 0.3121 0.4012; neighbours 1 P at 1.53 Å, 1 Mn at 1.92 Å, 1 Li at 2.14 Å
O ×2 at 0.5198 0.7326 0.4124; neighbours 1 P at 1.51 Å, 1 Mn at 1.90 Å
O ×2 at 0.6883 0.0306 0.4418; neighbours 1 P at 1.47 Å, 1 Mn at 2.20 Å
Volume 522.9 Å³ per formula unit, formation energy -2267 kcal/mol

### Li7Mn4P8O28
Space group P1 (No. 1), 94 atoms in the conventional cell
Cell: a = 9.668 Å, b = 9.744 Å, c = 11.119 Å, α = 77.51 °, β = 89.99 °, γ = 89.34 °
Li: neighbours 3 to 5 O at 1.80–2.46 Å
Mn: neighbours 5 to 6 O at 1.87–2.65 Å
P: neighbours 4 O at 1.47–1.62 Å
O: neighbours 1 to 2 P at 1.47–1.62 Å, 0 to 2 Li at 1.80–2.46 Å, 0 to 2 Mn at 1.87–2.65 Å
Volume 511.3 Å³ per formula unit, formation energy -2770 kcal/mol